Relaxed crystal structure (calculated, ±3 kJ/mol per atom)

### K3CoCPO7
Space group Pmmn (No. 59), 26 atoms in the conventional cell, origin choice 2
Cell: a = 5.570 Å, b = 6.748 Å, c = 9.398 Å
K ×2 at 0.7500 0.2500 0.4312; neighbours 6 O at 2.66–2.79 Å
K ×4 at 0.2500 0.0102 0.2040; neighbours 9 O at 2.76–3.00 Å
Co ×2 at 0.7500 0.7500 0.1538; neighbours 6 O at 2.04–2.14 Å
P ×2 at 0.7500 0.2500 0.0829; neighbours 4 O at 1.54 Å
C ×2 at 0.7500 0.7500 0.4220; neighbours 3 O at 1.27–1.30 Å
O ×2 at 0.2500 0.2500 0.4424; neighbours 1 C at 1.27 Å, 4 K at 2.76–2.79 Å
O ×4 at 0.9477 0.7500 0.3494; neighbours 1 C at 1.30 Å, 1 Co at 2.14 Å, 3 K at 2.66–2.79 Å
O ×4 at 0.5238 0.2500 0.9895; neighbours 1 P at 1.54 Å, 1 Co at 2.04 Å, 4 K at 2.82–3.00 Å
O ×4 at 0.7500 0.0652 0.1790; neighbours 1 P at 1.54 Å, 1 Co at 2.14 Å, 3 K at 2.68–2.82 Å
Volume 176.6 Å³ per formula unit, formation energy -2704 kJ/mol